# R2S in Pnma (No. 62): R = Li, Na, Rb and Cs (computed, ±0.03 eV per atom)

- Li2S: a 6.247 Å, b 3.776 Å, c 7.171 Å, R–S distance 2.38 Å, energy of formation −4.46 eV per formula unit
- Na2S: a 7.069 Å, b 4.280 Å, c 8.296 Å, R–S distance 2.72 Å, energy of formation −3.74 eV per formula unit
- Rb2S: a 8.187 Å, b 5.034 Å, c 9.861 Å, R–S distance 3.21 Å, energy of formation −3.61 eV per formula unit
- Cs2S: a 8.510 Å, b 5.286 Å, c 10.303 Å, R–S distance 3.36 Å, energy of formation −3.74 eV per formula unit

---

# X2ScAuCl6 in Fm-3m (No. 225): X = K, Rb and Cs (±0.03 eV/atom)

{"compound": "K2ScAuCl6", "a (Å)": "10.253", "X–Cl distance (Å)": "3.63", "formation energy from the elements (eV/atom)": "−1.839"}
{"compound": "Rb2ScAuCl6", "a (Å)": "10.289", "X–Cl distance (Å)": "3.64", "formation energy from the elements (eV/atom)": "−1.890"}
{"compound": "Cs2ScAuCl6", "a (Å)": "10.368", "X–Cl distance (Å)": "3.67", "formation energy from the elements (eV/atom)": "−1.950"}

---

# Q2TeBr6 in Fm-3m (No. 225): Q = K, Rb and Cs (±0.7 kcal/mol per atom)

K2TeBr6: a 10.548 Å; volume per formula unit 293.4 Å³; Q–Br distance 3.73 Å; formation energy -227 kcal/mol. Rb2TeBr6: a 10.629 Å; volume per formula unit 300.2 Å³; Q–Br distance 3.76 Å; formation energy -238 kcal/mol. Cs2TeBr6: a 10.772 Å; volume per formula unit 312.5 Å³; Q–Br distance 3.81 Å; formation energy -252 kcal/mol.

---

# Cs2TlAlA6 in Fm-3m (No. 225): A = F, Cl and Br (±3 kJ/mol per atom)

| compound | a (Å) | A–Al distance (Å) | energy of formation (kJ/mol) |
| --- | --- | --- | --- |
| Cs2TlAlF6 | 8.976 | 1.81 | -3089 |
| Cs2TlAlCl6 | 10.632 | 2.32 | -1862 |
| Cs2TlAlBr6 | 11.167 | 2.49 | -1493 |

---

# Cs2TlAsL6 in Fm-3m (No. 225): L = F, Cl and Br (±0.03 eV/atom)

compound    a (Å)   volume per formula unit (Å³)  L–As distance (Å)  formation energy (eV/atom)
Cs2TlAsF6   9.339   203.6                         2.04               -2.390
Cs2TlAsCl6  10.840  318.4                         2.47               -1.471
Cs2TlAsBr6  11.298  360.6                         2.62               -1.195

---

# Cs2TlSbQ6 in Fm-3m (No. 225): Q = F, Br and I (±0.7 kcal/mol per atom)

compound,a (Å),Q–Sb distance (Å),formation energy from the elements (kcal/mol)
Cs2TlSbF6,9.610,2.18,-571
Cs2TlSbBr6,11.615,2.76,-292
Cs2TlSbI6,12.318,2.97,-223